Relaxed crystal structures (computed, ±5 kJ/mol per atom)

Na2SrSn4
Space group P-1 (No. 2), 14 atoms in the conventional cell
Cell: a = 6.592 Å, b = 6.652 Å, c = 9.931 Å, α = 71.18 °, β = 85.46 °, γ = 89.80 °
Na ×2 at 0.8134 0.2190 0.4040; neighbours 6 Sn at 3.16–3.53 Å, 5 Na at 3.47–4.06 Å, 1 Sr at 4.07 Å
Na ×2 at 0.6955 0.5895 0.6027; neighbours 6 Sn at 3.14–3.51 Å, 5 Na at 3.47–4.06 Å, 1 Sr at 3.96 Å
Sr ×2 at 0.2449 0.7782 0.0011; neighbours 12 Sn at 3.47–3.87 Å, 2 Na at 3.96–4.07 Å, 2 Sr at 4.36–4.48 Å
Sn ×2 at 0.2304 0.2047 0.1616; neighbours 3 Sn at 2.92–2.95 Å, 2 Na at 3.14–3.53 Å, 4 Sr at 3.62–3.69 Å
Sn ×2 at 0.2849 0.3747 0.8510; neighbours 3 Sn at 2.92–2.94 Å, 2 Na at 3.16–3.48 Å, 4 Sr at 3.47–3.76 Å
Sn ×2 at 0.9628 0.8291 0.3029; neighbours 3 Sn at 2.93–3.04 Å, 4 Na at 3.20–3.51 Å, 2 Sr at 3.51–3.65 Å
Sn ×2 at 0.4965 0.1268 0.6872; neighbours 3 Sn at 2.94–3.04 Å, 4 Na at 3.18–3.46 Å, 2 Sr at 3.52–3.87 Å
Volume 205.4 Å³ per formula unit, formation energy -266 kJ/mol

Na5TlSn3
Space group P2_1/c (No. 14), 36 atoms in the conventional cell
Cell: a = 7.175 Å, b = 13.543 Å, c = 11.268 Å, β = 104.65 °
Na ×4 at 0.1219 0.8907 0.4735; neighbours 4 Sn at 3.11–3.44 Å, 7 Na at 3.37–4.12 Å
Na ×4 at 0.0619 0.8153 0.1273; neighbours 2 Tl at 3.23–3.87 Å, 4 Sn at 3.27–3.70 Å, 7 Na at 3.37–3.99 Å
Na ×4 at 0.8396 0.0517 0.1572; neighbours 2 Tl at 3.14–3.33 Å, 3 Sn at 3.15–3.35 Å, 5 Na at 3.62–3.89 Å
Na ×4 at 0.5616 0.8130 0.0321; neighbours 5 Sn at 3.14–3.58 Å, 2 Tl at 3.16–3.74 Å, 7 Na at 3.48–4.12 Å
Na ×4 at 0.5412 0.5887 0.8465; neighbours 1 Tl at 3.17 Å, 5 Sn at 3.21–3.60 Å, 7 Na at 3.65–4.06 Å
Tl ×4 at 0.7201 0.5226 0.3841; neighbours 3 Sn at 3.09–3.10 Å, 7 Na at 3.14–3.87 Å
Sn ×4 at 0.8390 0.7337 0.3272; neighbours 2 Sn at 2.89–2.95 Å, 1 Tl at 3.10 Å, 7 Na at 3.11–3.58 Å
Sn ×4 at 0.7697 0.5908 0.1307; neighbours 2 Sn at 2.89–2.97 Å, 1 Tl at 3.10 Å, 7 Na at 3.13–3.70 Å
Sn ×4 at 0.5598 0.1682 0.2824; neighbours 2 Sn at 2.95–2.97 Å, 1 Tl at 3.09 Å, 7 Na at 3.14–3.60 Å
Volume 264.8 Å³ per formula unit, formation energy -196 kJ/mol

Na2ZnSn5
Space group I2_12_12_1 (No. 24), 32 atoms in the conventional cell
Cell: a = 6.247 Å, b = 6.308 Å, c = 23.225 Å
Na ×8 at 0.1743 0.5764 0.3079; neighbours 2 Na at 2.85–3.09 Å, 1 Zn at 2.92 Å, 7 Sn at 2.96–3.60 Å
Zn ×4 at 0.0000 0.7500 0.1163; neighbours 4 Sn at 2.65–2.87 Å, 2 Na at 2.92 Å
Sn ×8 at 0.6412 0.0705 0.9466; neighbours 1 Zn at 2.65 Å, 3 Sn at 2.83–2.87 Å, 1 Na at 3.23 Å
Sn ×8 at 0.6709 0.4136 0.3102; neighbours 1 Zn at 2.87 Å, 3 Sn at 2.97–3.00 Å, 5 Na at 3.24–3.60 Å
Sn ×4 at 0.5000 0.2500 0.1124; neighbours 4 Sn at 2.86–2.98 Å, 2 Na at 2.96 Å
Volume 228.8 Å³ per formula unit, formation energy -16 kJ/mol

Relaxed crystal structure (±1.2 kcal/mol per atom)

Na6ZnSn2
Space group C2/m (No. 12), 18 atoms in the conventional cell
Cell: a = 10.021 Å, b = 5.434 Å, c = 9.262 Å, β = 98.31 °
Na ×4 at 0.4729 0.0000 0.7780
Na ×4 at 0.1734 0.0000 0.0923
Na ×4 at 0.2955 0.0000 0.4326
Zn ×2 at 0.5000 0.5000 0.5000
Sn ×4 at 0.1481 0.0000 0.7507
Volume 249.5 Å³ per formula unit, formation energy -41 kcal/mol